Relaxed crystal structures (computed, from a machine-learned potential, ±6 kJ/mol per atom)

### CeAlO3
Space group I4/mcm (No. 140), 20 atoms in the conventional cell
Cell: a = 5.289 Å, c = 7.560 Å
Ce ×4 at 0.5000 0.0000 0.2500; neighbours 12 O at 2.49–2.84 Å
Al ×4 at 0.0000 0.0000 0.5000; neighbours 6 O at 1.89 Å
O ×8 at 0.7838 0.2838 0.0000; neighbours 2 Al at 1.89 Å, 4 Ce at 2.49–2.84 Å
O ×4 at 0.0000 0.0000 0.2500; neighbours 2 Al at 1.89 Å, 4 Ce at 2.64 Å
Volume 52.9 Å³ per formula unit, formation energy -1801 kJ/mol

### Th3Pt5
Space group P-62m (No. 189), 8 atoms in the conventional cell
Cell: a = 7.146 Å, c = 3.879 Å
Th ×3 at 0.0000 0.3620 0.0000; neighbours 10 Pt at 2.98–3.52 Å, 8 Th at 3.88–4.48 Å
Pt ×3 at 0.0000 0.7736 0.5000; neighbours 4 Pt at 2.80–2.84 Å, 6 Th at 2.98–3.52 Å
Pt ×2 at 0.6667 0.3333 0.5000; neighbours 3 Pt at 2.84 Å, 6 Th at 3.00 Å
Volume 171.6 Å³ per formula unit, formation energy -905 kJ/mol

### BaVAs2O8
Space group P2_1/c (No. 14), 48 atoms in the conventional cell
Cell: a = 7.454 Å, b = 14.574 Å, c = 6.786 Å, β = 115.73 °
Ba ×4 at 0.3130 0.1186 0.7845; neighbours 11 O at 2.66–3.34 Å
V ×4 at 0.0275 0.8513 0.8050; neighbours 5 O at 1.59–2.02 Å
As ×4 at 0.6567 0.1810 0.3939; neighbours 4 O at 1.63–1.77 Å
As ×4 at 0.7772 0.0377 0.7737; neighbours 4 O at 1.65–1.75 Å
O ×4 at 0.6526 0.0138 0.9176; neighbours 1 As at 1.65 Å, 2 Ba at 2.72–2.75 Å
O ×4 at 0.8448 0.9559 0.6467; neighbours 1 As at 1.67 Å, 1 V at 2.02 Å, 1 Ba at 2.85 Å
O ×4 at 0.4419 0.3056 0.6824; neighbours 1 As at 1.63 Å, 2 Ba at 2.68–3.07 Å
O ×4 at 0.7287 0.2168 0.0145; neighbours 1 As at 1.67 Å, 1 V at 1.96 Å, 1 Ba at 3.14 Å
O ×4 at 0.6055 0.3912 0.0723; neighbours 2 As at 1.75–1.77 Å, 1 Ba at 3.09 Å
O ×4 at 0.8747 0.7703 0.6885; neighbours 1 V at 1.59 Å, 2 Ba at 2.66–3.31 Å
O ×4 at 0.8484 0.1213 0.3872; neighbours 1 As at 1.69 Å, 1 V at 1.94 Å, 1 Ba at 3.34 Å
O ×4 at 0.9813 0.1005 0.9248; neighbours 1 As at 1.69 Å, 1 V at 1.99 Å, 1 Ba at 3.02 Å
Volume 166.0 Å³ per formula unit, formation energy -2515 kJ/mol

### Ta2O5
Space group C2 (No. 5), 14 atoms in the conventional cell
Cell: a = 5.896 Å, b = 5.045 Å, c = 5.726 Å, β = 116.94 °
Ta ×4 at 0.8080 0.9593 0.2087; neighbours 7 O at 1.89–2.30 Å
O ×4 at 0.5711 0.7964 0.8474; neighbours 3 Ta at 1.93–2.26 Å
O ×4 at 0.8234 0.9346 0.5450; neighbours 2 Ta at 1.89–1.99 Å
O ×2 at 0.5000 0.2286 0.0000; neighbours 4 Ta at 2.15–2.30 Å
Volume 75.9 Å³ per formula unit, formation energy -1793 kJ/mol

### VRu3
Space group P6_3/mmc (No. 194), 8 atoms in the conventional cell
Cell: a = 5.403 Å, c = 4.244 Å
V ×2 at 0.3333 0.6667 0.7500; neighbours 12 Ru at 2.62–2.70 Å, 6 V at 3.77 Å
Ru ×6 at 0.1688 0.3377 0.2500; neighbours 4 V at 2.62–2.70 Å, 8 Ru at 2.65–2.74 Å
Volume 53.6 Å³ per formula unit, formation energy -45 kJ/mol

### Sn3BrF5
Space group P2_1/c (No. 14), 36 atoms in the conventional cell
Cell: a = 4.271 Å, b = 12.515 Å, c = 13.316 Å, β = 108.74 °
Sn ×4 at 0.0260 0.1236 0.6572; neighbours 4 F at 2.15–2.76 Å, 1 Br at 3.25 Å
Sn ×4 at 0.4462 0.3397 0.8721; neighbours 4 F at 2.14–2.74 Å, 1 Br at 3.28 Å
Sn ×4 at 0.5215 0.3966 0.6014; neighbours 4 F at 2.12–2.60 Å, 2 Br at 3.29–3.36 Å
Br ×4 at 0.8668 0.1188 0.8798; neighbours 4 Sn at 3.25–3.36 Å
F ×4 at 0.1396 0.3403 0.6568; neighbours 4 Sn at 2.12–2.76 Å
F ×4 at 0.6320 0.0080 0.6223; neighbours 2 Sn at 2.14–2.15 Å
F ×4 at 0.9122 0.3803 0.9881; neighbours 2 Sn at 2.15 Å
F ×4 at 0.5901 0.2228 0.6057; neighbours 2 Sn at 2.16–2.19 Å
F ×4 at 0.7311 0.1054 0.2745; neighbours 2 Sn at 2.16–2.19 Å
Volume 168.5 Å³ per formula unit, formation energy -1840 kJ/mol

---

Relaxed crystal structures (±0.05 eV/atom)

Ba2ZnUO6
Space group Fm-3m (No. 225), 40 atoms in the conventional cell
Cell: a = 8.362 Å
Ba ×8 at 0.7500 0.7500 0.2500
U ×4 at 0.0000 0.0000 0.0000
Zn ×4 at 0.5000 0.5000 0.5000
O ×24 at 0.0000 0.0000 0.2473
Volume 146.2 Å³ per formula unit, formation energy −3.114 eV/atom

K3InF6
Space group Fm-3m (No. 225), 40 atoms in the conventional cell
Cell: a = 8.998 Å
K ×8 at 0.2500 0.2500 0.7500
K ×4 at 0.0000 0.0000 0.5000
In ×4 at 0.5000 0.5000 0.0000
F ×24 at 0.7278 0.0000 0.5000
Volume 182.1 Å³ per formula unit, formation energy −2.921 eV/atom

MgCd2Ti4O10
Space group Cm (No. 8), 34 atoms in the conventional cell
Cell: a = 10.733 Å, b = 3.621 Å, c = 11.420 Å, β = 99.61 °
Mg ×2 at 0.5043 0.0000 0.0121
Ti ×2 at 0.8689 0.0000 0.4473
Ti ×2 at 0.8254 0.0000 0.1072
Ti ×2 at 0.6718 0.5000 0.9002
Ti ×2 at 0.6357 0.5000 0.5516
Cd ×2 at 0.8482 0.0000 0.7311
Cd ×2 at 0.6483 0.5000 0.2672
O ×2 at 0.5014 0.5000 0.8785
O ×2 at 0.9643 0.0000 0.5964
O ×2 at 0.6745 0.0000 0.9633
O ×2 at 0.6965 0.0000 0.5611
O ×2 at 0.7314 0.5000 0.7621
O ×2 at 0.7685 0.0000 0.2522
O ×2 at 0.8039 0.5000 0.4399
O ×2 at 0.5180 0.5000 0.3933
O ×2 at 0.8258 0.5000 0.0290
O ×2 at 0.5130 0.5000 0.1076
Volume 218.8 Å³ per formula unit, formation energy −2.651 eV/atom

NdMn6Sn6
Space group Immm (No. 71), 78 atoms in the conventional cell
Cell: a = 5.534 Å, b = 9.030 Å, c = 28.655 Å
Nd ×4 at 0.0000 0.5000 0.8305
Nd ×2 at 0.0000 0.0000 0.5000
Mn ×8 at 0.0000 0.2485 0.6666
Mn ×16 at 0.2497 0.7520 0.5833
Mn ×4 at 0.5000 0.7529 0.5000
Mn ×8 at 0.2500 0.7500 0.7500
Sn ×4 at 0.0000 0.3386 0.5000
Sn ×4 at 0.5000 0.5000 0.8878
Sn ×4 at 0.0000 0.0000 0.7241
Sn ×4 at 0.0000 0.0000 0.9447
Sn ×4 at 0.0000 0.5000 0.6098
Sn ×4 at 0.5000 0.0000 0.7807
Sn ×8 at 0.0000 0.1611 0.8340
Sn ×4 at 0.5000 0.0000 0.5564
Volume 238.6 Å³ per formula unit, formation energy −0.247 eV/atom